Crystal structures (computed, ±5 kJ/mol per atom)

### Mg3Y16Ni4Al
Space group R3m (No. 160), 72 atoms in the conventional cell
Cell: a = 9.634 Å, c = 23.407 Å
Y ×9; neighbours 1 Al at 3.19 Å, 1 Mg at 3.36 Å, 10 Y at 3.45–3.63 Å, 2 Ni at 3.50 Å
Y ×9; neighbours 2 Mg at 3.31 Å, 2 Ni at 3.45–3.49 Å, 10 Y at 3.50–3.61 Å
Y ×9; neighbours 2 Ni at 2.79–2.81 Å, 2 Mg at 3.55 Å, 10 Y at 3.61–3.66 Å
Y ×9; neighbours 2 Ni at 2.81 Å, 1 Mg at 3.44 Å, 1 Al at 3.48 Å, 10 Y at 3.58–3.67 Å
Y ×3; neighbours 3 Ni at 2.80 Å, 3 Mg at 3.50 Å, 9 Y at 3.52–3.72 Å
Y ×9; neighbours 3 Ni at 2.80 Å, 2 Mg at 3.42 Å, 9 Y at 3.45–3.78 Å, 1 Al at 3.46 Å
Mg ×9; neighbours 2 Mg at 3.02 Å, 1 Al at 3.04 Å, 9 Y at 3.31–3.55 Å
Al ×3; neighbours 3 Mg at 3.04 Å, 9 Y at 3.19–3.48 Å
Ni ×3; neighbours 9 Y at 2.81–3.49 Å
Ni ×9; neighbours 9 Y at 2.79–3.50 Å
Volume 627.2 Å³ per formula unit, formation energy -558 kJ/mol

---

### MgAl6O10
Space group Cm (No. 8), 136 atoms in the conventional cell
Cell: a = 9.676 Å, b = 5.651 Å, c = 23.212 Å, β = 98.30 °
Mg ×2; neighbours 4 O at 1.87–1.96 Å
Mg ×2; neighbours 4 O at 1.86–1.96 Å
Mg ×2; neighbours 4 O at 1.89–1.93 Å
Mg ×2; neighbours 4 O at 1.90–2.00 Å
Al ×2; neighbours 4 O at 1.73–1.84 Å
Al ×4; neighbours 6 O at 1.79–2.00 Å
Al ×2; neighbours 6 O at 1.84–1.93 Å
Al ×4; neighbours 6 O at 1.84–1.95 Å
Al ×2; neighbours 6 O at 1.82–1.99 Å
Al ×2; neighbours 4 O at 1.73–1.83 Å
Al ×4; neighbours 6 O at 1.79–2.00 Å
Al ×2; neighbours 6 O at 1.78–2.07 Å
Al ×2; neighbours 4 O at 1.74–1.86 Å
Al ×2; neighbours 6 O at 1.84–1.93 Å
Al ×2; neighbours 4 O at 1.73–1.86 Å
Al ×2; neighbours 6 O at 1.82–1.99 Å
Al ×2; neighbours 6 O at 1.87–1.92 Å
Al ×4; neighbours 6 O at 1.85–1.94 Å
Al ×2; neighbours 4 O at 1.75–1.85 Å
Al ×4; neighbours 6 O at 1.86–1.96 Å
Al ×2; neighbours 6 O at 1.86–1.93 Å
Al ×2; neighbours 6 O at 1.78–2.08 Å
Al ×2; neighbours 4 O at 1.72–1.86 Å
O ×4; neighbours 3 Al at 1.73–1.94 Å
O ×2; neighbours 2 Al at 1.79 Å, 1 Mg at 1.87 Å
O ×2; neighbours 4 Al at 1.78–2.00 Å
O ×4; neighbours 3 Al at 1.84–1.97 Å, 1 Mg at 1.96 Å
O ×2; neighbours 4 Al at 1.82–1.99 Å
O ×4; neighbours 3 Al at 1.74–1.91 Å
O ×2; neighbours 4 Al at 1.83–1.93 Å
O ×2; neighbours 3 Al at 1.72–1.90 Å
O ×2; neighbours 3 Al at 1.87–1.89 Å, 1 Mg at 1.96 Å
O ×4; neighbours 3 Al at 1.73–1.94 Å
O ×2; neighbours 4 Al at 1.86–1.95 Å
O ×4; neighbours 4 Al at 1.85–2.07 Å
O ×2; neighbours 4 Al at 1.86–1.93 Å
O ×2; neighbours 2 Al at 1.79 Å, 1 Mg at 1.86 Å
O ×2; neighbours 4 Al at 1.78–2.00 Å
O ×2; neighbours 4 Al at 1.82–1.99 Å
O ×4; neighbours 3 Al at 1.84–1.98 Å, 1 Mg at 1.96 Å
O ×2; neighbours 3 Al at 1.73–1.91 Å
O ×2; neighbours 1 Mg at 1.89 Å, 3 Al at 1.90 Å
O ×4; neighbours 3 Al at 1.75–1.91 Å
O ×2; neighbours 3 Al at 1.87–1.90 Å, 1 Mg at 1.96 Å
O ×4; neighbours 3 Al at 1.86–1.93 Å, 1 Mg at 1.93 Å
O ×2; neighbours 3 Al at 1.86–1.92 Å, 1 Mg at 1.90 Å
O ×2; neighbours 4 Al at 1.84–1.93 Å
O ×2; neighbours 4 Al at 1.85–1.94 Å
O ×4; neighbours 3 Al at 1.87–1.92 Å, 1 Mg at 1.90 Å
O ×2; neighbours 3 Al at 1.87–1.92 Å, 1 Mg at 1.92 Å
O ×2; neighbours 4 Al at 1.86–1.96 Å
O ×4; neighbours 4 Al at 1.84–2.08 Å
O ×2; neighbours 3 Al at 1.88 Å, 1 Mg at 2.00 Å
Volume 157.0 Å³ per formula unit, formation energy -5580 kJ/mol

---

### Mg2AlO6
Space group P1 (No. 1), 9 atoms in the conventional cell
Cell: a = 3.837 Å, b = 5.130 Å, c = 5.622 Å, α = 116.76 °, β = 97.21 °, γ = 101.77 °
Mg ×1; neighbours 6 O at 1.97–2.32 Å
Mg ×1; neighbours 6 O at 1.98–2.26 Å
Al ×1; neighbours 6 O at 1.81–1.95 Å
O ×1; neighbours 1 Al at 1.83 Å, 3 Mg at 1.97–2.20 Å
O ×1; neighbours 1 O at 1.47 Å, 1 Al at 1.95 Å, 2 Mg at 2.03–2.26 Å
O ×1; neighbours 1 O at 1.47 Å, 1 Al at 1.91 Å, 2 Mg at 2.05–2.32 Å
O ×1; neighbours 1 O at 1.52 Å, 1 Al at 1.81 Å, 1 Mg at 1.98 Å
O ×1; neighbours 1 O at 1.52 Å, 1 Al at 1.89 Å, 2 Mg at 2.10–2.14 Å
O ×1; neighbours 1 Al at 1.84 Å, 2 Mg at 2.00–2.09 Å
Volume 93.7 Å³ per formula unit, formation energy -1714 kJ/mol

---

### Mg16Al12O
Space group I-43m (No. 217), 58 atoms in the conventional cell
Cell: a = 10.549 Å
Mg ×8; neighbours 1 O at 1.95 Å, 6 Al at 2.90 Å
Mg ×24; neighbours 5 Al at 2.90–2.98 Å, 6 Mg at 3.20–3.25 Å
Al ×24; neighbours 3 Al at 2.87–2.92 Å, 7 Mg at 2.90–2.98 Å
O ×2; neighbours 4 Mg at 1.95 Å
Volume 586.9 Å³ per formula unit, formation energy -384 kJ/mol

---

### MgAl2O4
Space group P3m1 (No. 156), 42 atoms in the conventional cell
Cell: a = 5.684 Å, c = 13.971 Å
Mg ×1; neighbours 4 O at 1.90–1.97 Å
Mg ×1; neighbours 6 O at 1.98–2.06 Å
Mg ×1; neighbours 4 O at 1.90–1.95 Å
Mg ×1; neighbours 6 O at 1.99–2.05 Å
Mg ×1; neighbours 4 O at 1.90–1.93 Å
Mg ×1; neighbours 4 O at 1.94–2.02 Å
Al ×3; neighbours 6 O at 1.86–2.01 Å
Al ×3; neighbours 6 O at 1.85–2.03 Å
Al ×1; neighbours 6 O at 1.88–1.92 Å
Al ×3; neighbours 6 O at 1.89–1.96 Å
Al ×1; neighbours 4 O at 1.82 Å
Al ×1; neighbours 4 O at 1.80–1.84 Å
O ×3; neighbours 2 Al at 1.86 Å, 2 Mg at 1.90–1.98 Å
O ×1; neighbours 3 Al at 1.90 Å, 1 Mg at 1.95 Å
O ×3; neighbours 3 Al at 1.82–1.94 Å, 1 Mg at 2.05 Å
O ×3; neighbours 2 Al at 1.85 Å, 2 Mg at 1.90–1.99 Å
O ×1; neighbours 4 Al at 1.84–2.01 Å
O ×1; neighbours 1 Mg at 1.90 Å, 3 Al at 1.91 Å
O ×3; neighbours 3 Al at 1.89–1.92 Å, 1 Mg at 1.93 Å
O ×3; neighbours 3 Al at 1.88–1.91 Å, 1 Mg at 1.94 Å
O ×1; neighbours 4 Al at 1.83–2.03 Å
O ×1; neighbours 3 Al at 1.91 Å, 1 Mg at 1.97 Å
O ×3; neighbours 3 Al at 1.80–1.96 Å, 1 Mg at 2.06 Å
O ×1; neighbours 3 Al at 1.90 Å, 1 Mg at 2.02 Å
Volume 65.2 Å³ per formula unit, formation energy -2298 kJ/mol
Same arrangement of atoms: MgCr2O4, MgCo2O4, ZnCo2O4

---

### MgAl2O4
Space group Cm (No. 8), 112 atoms in the conventional cell
Cell: a = 9.854 Å, b = 5.678 Å, c = 18.926 Å, β = 100.12 °
Mg ×2; neighbours 4 O at 1.91–1.96 Å
Mg ×2; neighbours 4 O at 1.91–1.95 Å
Mg ×2; neighbours 6 O at 2.00–2.05 Å
Mg ×2; neighbours 6 O at 1.97–2.07 Å
Mg ×2; neighbours 4 O at 1.94–1.97 Å
Mg ×2; neighbours 4 O at 1.93–1.96 Å
Mg ×2; neighbours 6 O at 1.99–2.05 Å
Mg ×2; neighbours 4 O at 1.90–1.98 Å
Al ×2; neighbours 6 O at 1.85–2.00 Å
Al ×4; neighbours 6 O at 1.85–2.00 Å
Al ×2; neighbours 6 O at 1.84–2.02 Å
Al ×4; neighbours 6 O at 1.84–2.02 Å
Al ×2; neighbours 4 O at 1.78–1.83 Å
Al ×4; neighbours 6 O at 1.85–2.03 Å
Al ×2; neighbours 4 O at 1.81–1.83 Å
Al ×2; neighbours 6 O at 1.88–1.97 Å
Al ×2; neighbours 6 O at 1.89–1.96 Å
Al ×4; neighbours 6 O at 1.88–1.97 Å
Al ×2; neighbours 6 O at 1.86–1.93 Å
Al ×2; neighbours 4 O at 1.79–1.86 Å
O ×4; neighbours 2 Al at 1.85 Å, 2 Mg at 1.91–1.99 Å
O ×2; neighbours 3 Al at 1.91 Å, 1 Mg at 1.95 Å
O ×2; neighbours 2 Al at 1.85 Å, 2 Mg at 1.91–1.99 Å
O ×4; neighbours 2 Al at 1.84 Å, 2 Mg at 1.91–2.00 Å
O ×2; neighbours 3 Al at 1.81–1.95 Å, 1 Mg at 2.05 Å
O ×4; neighbours 3 Al at 1.81–1.95 Å, 1 Mg at 2.05 Å
O ×2; neighbours 4 Al at 1.86–2.00 Å
O ×2; neighbours 4 Al at 1.78–1.98 Å
O ×2; neighbours 2 Al at 1.84 Å, 2 Mg at 1.91–2.00 Å
O ×4; neighbours 3 Al at 1.79–1.97 Å, 1 Mg at 2.07 Å
O ×2; neighbours 3 Al at 1.88 Å, 1 Mg at 1.96 Å
O ×4; neighbours 3 Al at 1.88 Å, 1 Mg at 1.95 Å
O ×2; neighbours 4 Al at 1.83–2.02 Å
O ×2; neighbours 2 Al at 1.85 Å, 2 Mg at 1.94–1.97 Å
O ×2; neighbours 4 Al at 1.83–2.03 Å
O ×4; neighbours 3 Al at 1.89–1.93 Å, 1 Mg at 1.95 Å
O ×2; neighbours 3 Al at 1.91 Å, 1 Mg at 1.94 Å
O ×2; neighbours 2 Al at 1.87 Å, 2 Mg at 1.93–1.99 Å
O ×2; neighbours 3 Al at 1.90 Å, 1 Mg at 1.96 Å
O ×4; neighbours 2 Al at 1.86 Å, 2 Mg at 1.90–2.01 Å
O ×2; neighbours 3 Al at 1.90–1.93 Å, 1 Mg at 1.97 Å
O ×2; neighbours 3 Al at 1.80–1.97 Å, 1 Mg at 2.05 Å
O ×4; neighbours 3 Al at 1.79–1.97 Å, 1 Mg at 2.05 Å
O ×2; neighbours 3 Al at 1.88 Å, 1 Mg at 1.98 Å
Volume 65.2 Å³ per formula unit, formation energy -2298 kJ/mol

---

### MgAl2O4
Space group C2/m (No. 12), 14 atoms in the conventional cell
Cell: a = 9.763 Å, b = 2.817 Å, c = 4.838 Å, β = 102.55 °
Mg ×2; neighbours 6 O at 2.02–2.11 Å
Al ×4; neighbours 6 O at 1.84–1.96 Å
O ×4; neighbours 3 Al at 1.84–1.88 Å, 1 Mg at 2.02 Å
O ×4; neighbours 3 Al at 1.94–1.96 Å, 2 Mg at 2.11 Å
Volume 65.0 Å³ per formula unit, formation energy -2262 kJ/mol

---

### MgAl2O4
Space group Imma (No. 74), 28 atoms in the conventional cell
Cell: a = 5.629 Å, b = 5.695 Å, c = 8.010 Å
Mg ×4; neighbours 6 O at 2.00–2.03 Å
Al ×4; neighbours 4 O at 1.77–1.82 Å
Al ×4; neighbours 6 O at 1.88–1.95 Å
O ×8; neighbours 2 Al at 1.77–1.88 Å, 2 Mg at 2.00 Å
O ×8; neighbours 3 Al at 1.82–1.95 Å, 1 Mg at 2.03 Å
Volume 64.2 Å³ per formula unit, formation energy -2288 kJ/mol